Mixtures of solids and their lowest-energy products at 0 K (calculated, from a machine-learned potential)

EuS + HgS: no products of lower energy found

TlI + LiI: no products of lower energy found

KF + Pu: no products of lower energy found

In2O3 + 3 Ca ⟶ 2 In + 3 CaO
Formation energies (kJ/mol): In2O3 -928.7; Ca 0.0; In 0.0; CaO -635.3.
ΔE = 2×(0.0) + 3×(-635.3) − 1×(-928.7) − 3×(0.0) ≈ -977 ± 15 kJ/mol

Li2Te + EuTe: no products of lower energy found

Yb2S3 + 2 Li ⟶ Li2S + 2 YbS
Formation energies (kJ/mol): Yb2S3 -986; Li 0; Li2S -447; YbS -460.
ΔE = 1×(-447) + 2×(-460) − 1×(-986) − 2×(0) = -381 ± 20 kJ/mol

3 TcF4 + 4 Ho ⟶ 3 Tc + 4 HoF3
Formation energies (kJ/mol): TcF4 -981; Ho 0; Tc 0; HoF3 -1703.
ΔE = 3×(0) + 4×(-1703) − 3×(-981) − 4×(0) = -3869 ± 40 kJ/mol

Au2O3 + RuO2: no products of lower energy found

ScCl3 + YCl3: no products of lower energy found

WO3 + Gd2O3 ⟶ Gd2WO6
Formation energies (kJ/mol): WO3 -851; Gd2O3 -1839; Gd2WO6 -2829.
ΔE = 1×(-2829) − 1×(-851) − 1×(-1839) = -139 ± 14 kJ/mol

CrI3 + NaI: no products of lower energy found
V2O5 + RuO2: no products of lower energy found
3 Cs2Se + 7 Y2Se3 -> 2 Cs3Y7Se12   -126 ± 30 kcal/mol
PrF3 + IrF3: no products of lower energy found

CrO3 + HgO ⟶ HgCrO4   -40 ± 10 kJ/mol
WF6 + 2 In ⟶ W + 2 InF3   -327 ± 17 kJ/mol
AsF5 + BiF3: no products of lower energy found
3 K2O + 2 Bi ⟶ K3Bi + K3BiO3   -165 ± 20 kJ/mol
OsBr4 + 2 Hg2Br2 ⟶ Os + 4 HgBr2   -210 ± 20 kJ/mol
SrTe + Dy: no products of lower energy found
2 AlCl3 + CaCl2 ⟶ CaAl2Cl8   -10 ± 8 kJ/mol
2 AsCl5 + 5 Fe ⟶ 2 As + 5 FeCl2   -1043 ± 30 kJ/mol
BaSe + Sm: no products of lower energy found
2 CeTe2 + Pb ⟶ Ce2Te3 + PbTe   -22 ± 30 kJ/mol

CuF2 + Ir: no products of lower energy found
Dy2O3 + CaO: no products of lower energy found
Sm2O3 + 2 Y -> 2 Sm + Y2O3   -25 ± 3 kcal/mol
AgBr + Os: no products of lower energy found
7 Lu2Se3 + Cs2Se -> 2 CsLu7Se11   -46 ± 30 kcal/mol
CoF3 + CrF3: no products of lower energy found
SnCl2 + PbCl2: no products of lower energy found
HoN + Tm -> Ho + TmN   -2 ± 6 kcal/mol
Tm2O3 + Pb: no products of lower energy found
Dy2S3 + PbS: no products of lower energy found

Mg3N2 + Sr: no products of lower energy found
SrTe + Os: no products of lower energy found
SnTe + Gd2Te3: no products of lower energy found

3 FeBr2 + 2 Dy ⟶ 3 Fe + 2 DyBr3   -208 ± 5 kcal/mol
KCl + PCl5: no products of lower energy found
HfF4 + 2 Sr ⟶ Hf + 2 SrF2   -125 ± 3 kcal/mol
P3N5 + Zr3N4: no products of lower energy found
B2S3 + 3 Mg ⟶ 2 B + 3 MgS   -175 ± 6 kcal/mol
CuBr2 + BiBr3: no products of lower energy found
CaSe + Sc: no products of lower energy found
Be3N2 + CeN: no products of lower energy found
PrI3 + Ga: no products of lower energy found
MnI2 + YI3: no products of lower energy found